Relaxed crystal structures (calculated, machine-learned potential, ±6 kJ/mol per atom)

U6Mo8Al39
Space group P6_3/mcm (No. 193), 106 atoms in the conventional cell
Cell: a = 10.926 Å, c = 17.556 Å
U ×12; neighbours 13 Al at 3.04–3.41 Å, 3 Mo at 3.23–3.52 Å, 1 U at 3.44 Å
Al ×12; neighbours 9 Al at 2.71–2.96 Å, 1 Mo at 2.84 Å, 2 U at 3.16–3.25 Å
Al ×12; neighbours 3 Mo at 2.72–2.73 Å, 7 Al at 2.75–3.02 Å, 2 U at 3.06 Å
Al ×24; neighbours 2 Mo at 2.63–2.73 Å, 6 Al at 2.72–3.02 Å, 2 U at 3.04–3.23 Å
Al ×6; neighbours 2 Mo at 2.49 Å, 10 Al at 2.82–2.92 Å
Al ×12; neighbours 2 Mo at 2.64 Å, 9 Al at 2.71–2.98 Å, 1 U at 3.41 Å
Al ×12; neighbours 6 Al at 2.69–3.02 Å, 2 Mo at 2.76 Å, 4 U at 3.08–3.37 Å
Mo ×6; neighbours 10 Al at 2.49–2.73 Å, 2 U at 3.52 Å
Mo ×8; neighbours 9 Al at 2.63–2.76 Å, 3 U at 3.23 Å
Mo ×2; neighbours 12 Al at 2.65–2.84 Å
Volume 907.5 Å³ per formula unit, formation energy -1459 kJ/mol

---

ZrMoAl
Space group Amm2 (No. 38), 24 atoms in the conventional cell
Cell: a = 8.791 Å, b = 5.280 Å, c = 9.166 Å
Zr ×4; neighbours 7 Al at 3.07–3.16 Å, 5 Mo at 3.11–3.15 Å, 4 Zr at 3.25–3.28 Å
Zr ×4; neighbours 5 Al at 3.05–3.15 Å, 7 Mo at 3.08–3.14 Å, 4 Zr at 3.25–3.27 Å
Al ×4; neighbours 4 Mo at 2.66–2.71 Å, 2 Al at 2.71 Å, 6 Zr at 3.05–3.16 Å
Al ×4; neighbours 4 Al at 2.59–2.71 Å, 2 Mo at 2.60–2.69 Å, 6 Zr at 3.11–3.15 Å
Mo ×2; neighbours 6 Al at 2.60–2.69 Å, 6 Zr at 3.11–3.14 Å
Mo ×4; neighbours 4 Mo at 2.57–2.71 Å, 2 Al at 2.70 Å, 6 Zr at 3.08–3.14 Å
Mo ×2; neighbours 4 Mo at 2.59–2.70 Å, 2 Al at 2.71 Å, 6 Zr at 3.10–3.15 Å
Volume 53.2 Å³ per formula unit, formation energy -100 kJ/mol

---

AlN
Space group P6_3mc (No. 186), 4 atoms in the conventional cell
Cell: a = 3.102 Å, c = 4.969 Å
Al ×2; neighbours 4 N at 1.88 Å
N ×2; neighbours 4 Al at 1.88 Å
Volume 20.7 Å³ per formula unit, formation energy -315 kJ/mol

---

AlN
Space group F-43m (No. 216), 8 atoms in the conventional cell
Cell: a = 4.363 Å
Al ×4; neighbours 4 N at 1.89 Å
N ×4; neighbours 4 Al at 1.89 Å
Volume 20.8 Å³ per formula unit, formation energy -309 kJ/mol